## Polymorphs of KBe2BO3F2 (calculated, machine-learned potential, ±7 meV/atom)

1) R-3c, 103.5 Å³ per formula unit, relative energy 0 meV/atom; a = 4.412 Å, c = 36.822 Å
   K (0.333, 0.667, 0.167): 6 F at 2.73 Å, 6 O at 3.43 Å
   Be (0.000, 0.000, 0.099): 1 F at 1.52 Å, 3 O at 1.63 Å
   B (0.667, 0.333, 0.083): 3 O at 1.37 Å
   O (0.976, 0.643, 0.083): 1 B at 1.37 Å, 2 Be at 1.63 Å, 2 K at 3.43 Å
   F (0.000, 0.000, 0.140): 1 Be at 1.52 Å, 3 K at 2.73 Å

2) R32, 103.5 Å³ per formula unit, relative energy 0 meV/atom; a = 4.412 Å, c = 18.412 Å
   K (0.000, 0.000, 0.000): 6 F at 2.73 Å, 6 O at 3.43 Å
   Be (0.000, 0.000, 0.198): 1 F at 1.52 Å, 3 O at 1.63 Å
   B (0.333, 0.667, 0.167): 3 O at 1.37 Å
   O (0.333, 0.357, 0.167): 1 B at 1.37 Å, 2 Be at 1.63 Å, 2 K at 3.43 Å
   F (0.000, 0.000, 0.280): 1 Be at 1.52 Å, 3 K at 2.73 Å